Relaxed crystal structure (computed, ±0.07 eV per atom)

### Ac2AuZn
Space group Fm-3m (No. 225), 16 atoms in the conventional cell
Cell: a = 7.729 Å
Ac ×8 at 0.7500 0.2500 0.7500
Zn ×4 at 0.0000 0.5000 0.5000
Au ×4 at 0.0000 0.0000 0.5000
Volume 115.4 Å³ per formula unit, formation energy -1.79 eV per formula unit

---

### AcAu2Zn
Space group Fm-3m (No. 225), 16 atoms in the conventional cell
Cell: a = 7.177 Å
Ac ×4 at 0.5000 0.5000 0.5000
Zn ×4 at 0.5000 0.5000 0.0000
Au ×8 at 0.2500 0.7500 0.7500
Volume 92.4 Å³ per formula unit, formation energy −1.78 eV per formula unit